## Crystal structures (computed, from a machine-learned potential, ±0.05 eV per atom)

MnRh2In
Space group P4/mmm (No. 123), 4 atoms in the conventional cell
Cell: a = 3.117 Å, c = 6.176 Å
Mn ×1 at 0.0000 0.0000 0.5000; neighbours 8 Rh at 2.66 Å, 2 In at 3.09 Å, 4 Mn at 3.12 Å
In ×1 at 0.0000 0.0000 0.0000; neighbours 8 Rh at 2.72 Å, 2 Mn at 3.09 Å, 4 In at 3.12 Å
Rh ×2 at 0.5000 0.5000 0.2593; neighbours 4 Mn at 2.66 Å, 4 In at 2.72 Å, 6 Rh at 2.97–3.20 Å
Volume 60.0 Å³ per formula unit, formation energy -1.84 eV per formula unit

Mn4In4Se5S5
Space group Cm (No. 8), 36 atoms in the conventional cell
Cell: a = 32.587 Å, b = 3.917 Å, c = 6.786 Å, β = 102.01 °
Mn ×2 at 0.2938 0.5000 0.1369; neighbours 4 S at 2.57–2.74 Å, 2 Se at 2.66 Å
Mn ×2 at 0.2946 0.0000 0.6197; neighbours 5 S at 2.58–2.71 Å, 1 Se at 2.67 Å
Mn ×2 at 0.2037 0.0000 0.8671; neighbours 6 S at 2.59–2.71 Å
Mn ×2 at 0.2028 0.5000 0.3730; neighbours 6 S at 2.58–2.70 Å
In ×2 at 0.0901 0.5000 0.9234; neighbours 1 S at 2.37 Å, 3 Se at 2.59 Å
In ×2 at 0.0888 0.0000 0.4224; neighbours 1 S at 2.37 Å, 3 Se at 2.59 Å
In ×2 at 0.4138 0.0000 0.0814; neighbours 4 Se at 2.47–2.59 Å
In ×2 at 0.4098 0.5000 0.5752; neighbours 1 S at 2.37 Å, 3 Se at 2.60 Å
Se ×2 at 0.3362 0.0000 0.0029; neighbours 1 In at 2.47 Å, 3 Mn at 2.66 Å
Se ×2 at 0.4508 0.0000 0.7786; neighbours 3 In at 2.59 Å
Se ×2 at 0.4527 0.5000 0.2915; neighbours 3 In at 2.59 Å
Se ×2 at 0.0494 0.5000 0.2145; neighbours 3 In at 2.59 Å
Se ×2 at 0.0498 0.0000 0.7183; neighbours 3 In at 2.59 Å
S ×2 at 0.2489 0.0000 0.2502; neighbours 6 Mn at 2.64–2.71 Å
S ×2 at 0.2490 0.5000 0.7472; neighbours 6 Mn at 2.67–2.74 Å
S ×2 at 0.1632 0.0000 0.4965; neighbours 1 In at 2.37 Å, 3 Mn at 2.58 Å
S ×2 at 0.1644 0.5000 0.9982; neighbours 1 In at 2.37 Å, 3 Mn at 2.59 Å
S ×2 at 0.3353 0.5000 0.5029; neighbours 1 In at 2.37 Å, 3 Mn at 2.57 Å
Volume 423.7 Å³ per formula unit, formation energy -15.48 eV per formula unit